Lowest-energy products of mixtures of solids, 0 K (calculated)

ScCl3 + AgCl: no products of lower energy found
WSe2 + RuSe2: no products of lower energy found